Crystal structures (computed, machine-learned potential, ±0.03 eV per atom)

MoW3Te4S4
Space group P3m1 (No. 156), 12 atoms in the conventional cell
Cell: a = 3.318 Å, c = 36.786 Å
Te ×1 at 0.3333 0.6667 0.3292; neighbours 3 Mo at 2.68 Å
Te ×1 at 0.6667 0.3333 0.4221; neighbours 3 W at 2.69 Å
Te ×1 at 0.6667 0.3333 0.5247; neighbours 3 W at 2.69 Å
Te ×1 at 0.3333 0.6667 0.2270; neighbours 3 Mo at 2.68 Å
Mo ×1 at 0.6667 0.3333 0.2781; neighbours 6 Te at 2.68 Å, 6 Mo at 3.32 Å
W ×1 at 0.3333 0.6667 0.0983; neighbours 6 S at 2.44 Å
W ×1 at 0.3333 0.6667 0.4734; neighbours 6 Te at 2.69 Å, 6 W at 3.32 Å
W ×1 at 0.6667 0.3333 0.6531; neighbours 6 S at 2.44 Å
S ×1 at 0.3333 0.6667 0.6943; neighbours 3 W at 2.44 Å
S ×1 at 0.6667 0.3333 0.0571; neighbours 3 W at 2.44 Å
S ×1 at 0.6667 0.3333 0.1395; neighbours 3 W at 2.44 Å
S ×1 at 0.3333 0.6667 0.6119; neighbours 3 W at 2.44 Å
Volume 350.7 Å³ per formula unit, formation energy −5.56 eV per formula unit

---

MoWTeS3
Space group P3m1 (No. 156), 12 atoms in the conventional cell
Cell: a = 3.230 Å, c = 35.031 Å
Te ×1 at 0.6667 0.3333 0.4116; neighbours 3 Mo at 2.67 Å, 6 Te at 3.23 Å
Te ×1 at 0.6667 0.3333 0.5210; neighbours 3 Mo at 2.67 Å, 6 Te at 3.23 Å
Mo ×1 at 0.3333 0.6667 0.4663; neighbours 6 Te at 2.67 Å, 6 Mo at 3.23 Å
Mo ×1 at 0.6667 0.3333 0.2764; neighbours 6 S at 2.42 Å
W ×1 at 0.3333 0.6667 0.1028; neighbours 6 S at 2.42 Å
W ×1 at 0.6667 0.3333 0.6575; neighbours 6 S at 2.42 Å
S ×1 at 0.3333 0.6667 0.3203; neighbours 3 Mo at 2.42 Å
S ×1 at 0.3333 0.6667 0.7015; neighbours 3 W at 2.42 Å
S ×1 at 0.6667 0.3333 0.0588; neighbours 3 W at 2.42 Å
S ×1 at 0.6667 0.3333 0.1468; neighbours 3 W at 2.42 Å
S ×1 at 0.3333 0.6667 0.2325; neighbours 3 Mo at 2.42 Å
S ×1 at 0.3333 0.6667 0.6133; neighbours 3 W at 2.42 Å
Volume 158.3 Å³ per formula unit, formation energy −4.16 eV per formula unit

---

Mo3WTe6S2
Space group P3m1 (No. 156), 12 atoms in the conventional cell
Cell: a = 3.406 Å, c = 37.105 Å
Te ×1 at 0.6667 0.3333 0.3340; neighbours 3 Mo at 2.70 Å
Te ×1 at 0.0000 0.0000 0.0435; neighbours 3 Mo at 2.69 Å
Te ×1 at 0.0000 0.0000 0.4253; neighbours 3 Mo at 2.70 Å
Te ×1 at 0.0000 0.0000 0.1429; neighbours 3 Mo at 2.70 Å
Te ×1 at 0.0000 0.0000 0.5247; neighbours 3 Mo at 2.70 Å
Te ×1 at 0.6667 0.3333 0.2345; neighbours 3 Mo at 2.70 Å
Mo ×1 at 0.6667 0.3333 0.0931; neighbours 6 Te at 2.69 Å, 6 Mo at 3.41 Å
Mo ×1 at 0.6667 0.3333 0.4750; neighbours 6 Te at 2.70 Å, 6 Mo at 3.41 Å
Mo ×1 at 0.0000 0.0000 0.2842; neighbours 6 Te at 2.70 Å, 6 Mo at 3.41 Å
W ×1 at 0.0000 0.0000 0.6505; neighbours 6 S at 2.47 Å
S ×1 at 0.6667 0.3333 0.6907; neighbours 3 W at 2.47 Å
S ×1 at 0.6667 0.3333 0.6103; neighbours 3 W at 2.47 Å
Volume 372.8 Å³ per formula unit, formation energy −4.73 eV per formula unit
Same arrangement of atoms: Mo3WTe6Se2

---

MoWTeS3
Space group P3m1 (No. 156), 12 atoms in the conventional cell
Cell: a = 3.235 Å, c = 34.984 Å
Te ×1 at 0.3333 0.6667 0.4114; neighbours 3 W at 2.68 Å, 6 Te at 3.23 Å
Te ×1 at 0.3333 0.6667 0.5213; neighbours 3 W at 2.68 Å, 6 Te at 3.23 Å
Mo ×1 at 0.0000 0.0000 0.1028; neighbours 6 S at 2.42 Å
Mo ×1 at 0.3333 0.6667 0.2762; neighbours 6 S at 2.42 Å
W ×1 at 0.0000 0.0000 0.4664; neighbours 6 Te at 2.68 Å, 6 W at 3.23 Å
W ×1 at 0.3333 0.6667 0.6576; neighbours 6 S at 2.42 Å
S ×1 at 0.0000 0.0000 0.3201; neighbours 3 Mo at 2.42 Å
S ×1 at 0.0000 0.0000 0.7016; neighbours 3 W at 2.42 Å
S ×1 at 0.3333 0.6667 0.0589; neighbours 3 Mo at 2.42 Å
S ×1 at 0.3333 0.6667 0.1467; neighbours 3 Mo at 2.42 Å
S ×1 at 0.0000 0.0000 0.2323; neighbours 3 Mo at 2.42 Å
S ×1 at 0.0000 0.0000 0.6135; neighbours 3 W at 2.42 Å
Volume 158.5 Å³ per formula unit, formation energy −3.93 eV per formula unit


### MoWTeS3
Space group P3m1 (No. 156), 12 atoms in the conventional cell
Cell: a = 3.230 Å, c = 33.847 Å
Te ×1 at 0.0000 0.0000 0.0362; neighbours 3 Mo at 2.67 Å, 6 Te at 3.23 Å
Te ×1 at 0.0000 0.0000 0.1493; neighbours 3 Mo at 2.67 Å, 6 Te at 3.23 Å
Mo ×1 at 0.6667 0.3333 0.0927; neighbours 6 Te at 2.67 Å, 6 Mo at 3.23 Å
Mo ×1 at 0.6667 0.3333 0.4701; neighbours 6 S at 2.42 Å
W ×1 at 0.0000 0.0000 0.2905; neighbours 6 S at 2.42 Å
W ×1 at 0.0000 0.0000 0.6496; neighbours 6 S at 2.42 Å
S ×1 at 0.6667 0.3333 0.3361; neighbours 3 W at 2.42 Å
S ×1 at 0.6667 0.3333 0.6952; neighbours 3 W at 2.42 Å
S ×1 at 0.0000 0.0000 0.4247; neighbours 3 Mo at 2.42 Å
S ×1 at 0.0000 0.0000 0.5155; neighbours 3 Mo at 2.42 Å
S ×1 at 0.6667 0.3333 0.2449; neighbours 3 W at 2.42 Å
S ×1 at 0.6667 0.3333 0.6040; neighbours 3 W at 2.42 Å
Volume 152.9 Å³ per formula unit, formation energy -4.14 eV per formula unit

---

### MoW2Te2S4
Space group P3m1 (No. 156), 9 atoms in the conventional cell
Cell: a = 3.257 Å, c = 28.198 Å
Te ×1 at 0.6667 0.3333 0.0502; neighbours 3 Mo at 2.67 Å, 6 Te at 3.26 Å
Te ×1 at 0.6667 0.3333 0.1851; neighbours 3 Mo at 2.68 Å, 6 Te at 3.26 Å
Mo ×1 at 0.3333 0.6667 0.1176; neighbours 6 Te at 2.67 Å, 6 Mo at 3.26 Å
W ×1 at 0.3333 0.6667 0.5694; neighbours 6 S at 2.43 Å
W ×1 at 0.6667 0.3333 0.3539; neighbours 6 S at 2.43 Å
S ×1 at 0.3333 0.6667 0.4083; neighbours 3 W at 2.43 Å
S ×1 at 0.6667 0.3333 0.5150; neighbours 3 W at 2.43 Å
S ×1 at 0.6667 0.3333 0.6238; neighbours 3 W at 2.43 Å
S ×1 at 0.3333 0.6667 0.2995; neighbours 3 W at 2.43 Å
Volume 259.1 Å³ per formula unit, formation energy -5.48 eV per formula unit

---

### MoW3Te6S2
Space group P3m1 (No. 156), 12 atoms in the conventional cell
Cell: a = 3.410 Å, c = 37.161 Å
Te ×1 at 0.0000 0.0000 0.3260; neighbours 3 Mo at 2.70 Å
Te ×1 at 0.0000 0.0000 0.7080; neighbours 3 W at 2.70 Å
Te ×1 at 0.3333 0.6667 0.4174; neighbours 3 W at 2.70 Å
Te ×1 at 0.3333 0.6667 0.5169; neighbours 3 W at 2.70 Å
Te ×1 at 0.0000 0.0000 0.2268; neighbours 3 Mo at 2.70 Å
Te ×1 at 0.0000 0.0000 0.6086; neighbours 3 W at 2.70 Å
Mo ×1 at 0.3333 0.6667 0.2764; neighbours 6 Te at 2.70 Å, 6 Mo at 3.41 Å
W ×1 at 0.0000 0.0000 0.1011; neighbours 6 S at 2.47 Å
W ×1 at 0.0000 0.0000 0.4671; neighbours 6 Te at 2.70 Å, 6 W at 3.41 Å
W ×1 at 0.3333 0.6667 0.6584; neighbours 6 Te at 2.70 Å, 6 W at 3.41 Å
S ×1 at 0.3333 0.6667 0.0610; neighbours 3 W at 2.47 Å
S ×1 at 0.3333 0.6667 0.1412; neighbours 3 W at 2.47 Å
Volume 374.2 Å³ per formula unit, formation energy -3.50 eV per formula unit